Crystal structure (calculated, from a machine-learned potential, ±0.03 eV/atom)

Ag4PIO4
Space group P2_1/m (No. 11), 40 atoms in the conventional cell
Cell: a = 9.076 Å, b = 6.834 Å, c = 11.054 Å, β = 108.96 °
Ag ×4 at 0.3519 0.0293 0.0728; neighbours 3 O at 2.33–2.36 Å, 1 I at 2.70 Å
Ag ×4 at 0.9927 0.5344 0.2210; neighbours 2 O at 2.28–2.36 Å, 3 I at 2.92–3.27 Å
Ag ×2 at 0.6261 0.7500 0.6909; neighbours 4 O at 2.38–2.58 Å, 1 I at 3.36 Å
Ag ×4 at 0.2958 0.0144 0.5404; neighbours 3 O at 2.29–2.39 Å, 2 I at 2.81–3.51 Å
Ag ×2 at 0.3180 0.2500 0.7835; neighbours 3 O at 2.37–2.42 Å, 1 I at 2.78 Å
P ×2 at 0.6389 0.2500 0.6772; neighbours 4 O at 1.54 Å
P ×2 at 0.6901 0.2500 0.2020; neighbours 4 O at 1.53–1.55 Å
I ×2 at 0.9456 0.7500 0.4331; neighbours 7 Ag at 2.78–3.51 Å
I ×2 at 0.0925 0.2500 0.0224; neighbours 7 Ag at 2.70–3.36 Å
O ×4 at 0.6206 0.4353 0.1243; neighbours 1 P at 1.55 Å, 3 Ag at 2.33–2.37 Å
O ×2 at 0.4956 0.2500 0.5553; neighbours 1 P at 1.54 Å, 3 Ag at 2.39–2.58 Å
O ×2 at 0.3583 0.7500 0.6754; neighbours 1 P at 1.55 Å, 3 Ag at 2.29–2.38 Å
O ×2 at 0.8677 0.2500 0.2348; neighbours 1 P at 1.53 Å, 2 Ag at 2.28 Å
O ×4 at 0.2634 0.9367 0.3230; neighbours 1 P at 1.55 Å, 3 Ag at 2.36–2.39 Å
O ×2 at 0.4103 0.7500 0.2013; neighbours 1 P at 1.55 Å, 3 Ag at 2.34–2.42 Å
Volume 162.1 Å³ per formula unit, formation energy −1.116 eV/atom